Relaxed crystal structure (calculated, from a machine-learned potential, ±0.05 eV per atom)

### Gd2AlGe6
Space group C2/m (No. 12), 36 atoms in the conventional cell
Cell: a = 8.251 Å, b = 8.521 Å, c = 10.502 Å, β = 101.87 °
Gd ×8 at 0.5888 0.2532 0.8391; neighbours 10 Ge at 3.03–3.36 Å, 2 Al at 3.27–3.31 Å, 6 Gd at 3.85–4.31 Å
Al ×4 at 0.8028 0.0000 0.7002; neighbours 5 Ge at 2.48–2.59 Å, 4 Gd at 3.27–3.31 Å
Ge ×4 at 0.1481 0.0000 0.0591; neighbours 1 Al at 2.48 Å, 2 Ge at 2.50–2.61 Å, 6 Gd at 3.09–3.20 Å
Ge ×4 at 0.3648 0.0000 0.9102; neighbours 2 Ge at 2.61 Å, 6 Gd at 3.03–3.36 Å
Ge ×8 at 0.2814 0.7863 0.6168; neighbours 3 Ge at 2.48–2.52 Å, 1 Al at 2.59 Å, 2 Gd at 3.09 Å
Ge ×4 at 0.0706 0.0000 0.6167; neighbours 3 Ge at 2.49–2.52 Å, 1 Al at 2.54 Å, 2 Gd at 3.12 Å
Ge ×4 at 0.4918 0.0000 0.6175; neighbours 3 Ge at 2.50–2.52 Å, 1 Al at 2.53 Å, 2 Gd at 3.15 Å
Volume 180.7 Å³ per formula unit, formation energy -4.28 eV per formula unit